## Mixtures of solids and their lowest-energy products at 0 K (calculated)

PuO2 + Ac2O3: no products of lower energy found
SnCl4 + 4 Tl -> Sn + 4 TlCl   −63 ± 4 kcal/mol
NbI5 + AgI: no products of lower energy found
Lu2Te3 + Dy2Te3: no products of lower energy found
PbF2 + Sr -> Pb + SrF2   −134 ± 1.8 kcal/mol
Cr2S3 + Ag: no products of lower energy found
TaCl5 + WCl6: no products of lower energy found
PbCl2 + W: no products of lower energy found

---

HfS2 + 4 Na ⟶ Hf + 2 Na2S   -228 ± 20 kJ/mol
Lu2S3 + 3 CuS ⟶ CuS2 + 2 CuLuS2   -9 ± 20 kJ/mol
CaF2 + Cd: no products of lower energy found
HoF3 + Mo: no products of lower energy found

---

Eu2O3 + Tl: no products of lower energy found
3 Rb2O + 2 Dy = 6 Rb + Dy2O3   -899 ± 20 kJ/mol

---

15 CrO3 + 5 CoO -> 3 O2 + 2 Cr5O12 + 5 CoCrO4   -5.29 ± 0.8 eV
CsF + Ru: no products of lower energy found
2 RuTe2 + 3 SiTe2 -> 10 Te + Ru2Si3   -0.59 ± 0.6 eV
4 InF3 + 3 Th -> 4 In + 3 ThF4   -21.77 ± 0.4 eV
AcN + Tm -> Ac + TmN   -1.60 ± 0.3 eV
2 AlBr3 + 3 Ba -> 2 Al + 3 BaBr2   -12.93 ± 0.2 eV

---

NiCl2 + FeCl2: no products of lower energy found
GaCl3 + AlCl3: no products of lower energy found
LaI3 + TlI: no products of lower energy found
PuTe2 + Na2Te: no products of lower energy found
CrTe3 + 3 Cd -> Cr + 3 CdTe   -52 ± 6 kcal/mol
GeF4 + 2 Mg -> Ge + 2 MgF2   -243 ± 3 kcal/mol
5 B2O3 + 3 Bi2O3 -> 2 Bi3B5O12   -56 ± 15 kcal/mol
HfBr4 + 4 Cs -> Hf + 4 CsBr   -213 ± 4 kcal/mol

---

OsO2 + 4 Tl = Os + 2 Tl2O   −10 ± 3 kcal/mol
Lu2S3 + Pb: no products of lower energy found
2 ScBr3 + 2 Tm = Sc + ScBr2 + 2 TmBr2   −62 ± 5 kcal/mol